## Mixtures of solids and their lowest-energy products at 0 K (calculated)

3 CoI2 + 2 Y → 3 Co + 2 YI3
Formation energies (kcal/mol): CoI2 -21; Y 0; Co 0; YI3 -151.
ΔE = 3×(0) + 2×(-151) − 3×(-21) − 2×(0) = -239 ± 5 kcal/mol

Sm2S3 + SnS2 → Sm2SnS5
Formation energies (kcal/mol): Sm2S3 -275; SnS2 -36; Sm2SnS5 -315.
ΔE = 1×(-315) − 1×(-275) − 1×(-36) = -4 ± 4 kcal/mol

PrBr3 + ZnBr2: no products of lower energy found

Ce2Se3 + RuSe2: no products of lower energy found